Crystal structures (calculated, machine-learned potential, ±3 kJ/mol per atom)

### Ba2YI7
Space group P2_1/c (No. 14), 40 atoms in the conventional cell
Cell: a = 8.294 Å, b = 16.420 Å, c = 14.308 Å, β = 116.06 °
Ba ×4 at 0.8949 0.9103 0.3259; neighbours 8 I at 3.41–3.74 Å
Ba ×4 at 0.1431 0.6535 0.5530; neighbours 8 I at 3.38–4.32 Å
Y ×4 at 0.5081 0.6880 0.9367; neighbours 6 I at 2.98–3.03 Å
I ×4 at 0.7307 0.7207 0.3502; neighbours 1 Y at 3.03 Å, 2 Ba at 3.48–3.55 Å
I ×4 at 0.5659 0.8409 0.0616; neighbours 1 Y at 3.00 Å, 2 Ba at 3.46–3.74 Å
I ×4 at 0.7134 0.3598 0.9510; neighbours 1 Y at 3.03 Å, 2 Ba at 3.51–3.60 Å
I ×4 at 0.5475 0.0534 0.7194; neighbours 1 Y at 3.03 Å, 2 Ba at 3.49–3.54 Å
I ×4 at 0.1474 0.7479 0.7743; neighbours 1 Y at 3.03 Å, 3 Ba at 3.51–4.32 Å
I ×4 at 0.1685 0.0907 0.4317; neighbours 1 Y at 2.98 Å, 2 Ba at 3.63–3.73 Å
I ×4 at 0.0629 0.5047 0.3745; neighbours 3 Ba at 3.38–3.51 Å
Volume 437.6 Å³ per formula unit, formation energy -1796 kJ/mol

### K2La2Ti3O10
Space group I4/mmm (No. 139), 34 atoms in the conventional cell
Cell: a = 3.872 Å, c = 29.417 Å
K ×4 at 0.0000 0.0000 0.2927; neighbours 9 O at 2.73–3.04 Å
La ×4 at 0.0000 0.0000 0.4282; neighbours 12 O at 2.54–2.86 Å
Ti ×4 at 0.0000 0.0000 0.1409; neighbours 6 O at 1.74–2.25 Å
Ti ×2 at 0.0000 0.0000 0.0000; neighbours 6 O at 1.90–1.94 Å
O ×4 at 0.5000 0.5000 0.3001; neighbours 1 Ti at 1.74 Å, 5 K at 2.73–2.75 Å
O ×8 at 0.5000 0.0000 0.3726; neighbours 2 Ti at 1.98 Å, 2 La at 2.54 Å, 2 K at 3.04 Å
O ×4 at 0.5000 0.5000 0.4354; neighbours 2 Ti at 1.90–2.25 Å, 4 La at 2.75 Å
O ×4 at 0.0000 0.5000 0.5000; neighbours 2 Ti at 1.94 Å, 4 La at 2.86 Å
Volume 220.5 Å³ per formula unit, formation energy -5469 kJ/mol

### RbFeS2O8
Space group P-3 (No. 147), 12 atoms in the conventional cell
Cell: a = 4.825 Å, c = 8.187 Å
Rb ×1 at 0.0000 0.0000 0.5000; neighbours 12 O at 2.95–3.32 Å
Fe ×1 at 0.0000 0.0000 0.0000; neighbours 6 O at 1.99 Å
S ×2 at 0.3333 0.6667 0.2060; neighbours 4 O at 1.44–1.48 Å
O ×6 at 0.0688 0.3599 0.1443; neighbours 1 S at 1.48 Å, 1 Fe at 1.99 Å, 1 Rb at 3.32 Å
O ×2 at 0.3333 0.6667 0.3823; neighbours 1 S at 1.44 Å, 3 Rb at 2.95 Å
Volume 165.1 Å³ per formula unit, formation energy -2089 kJ/mol
Same arrangement of atoms: RbAlSe2O8, RbCrS2O8

### Na14Zr4Ti4Si11SO48
Space group P1 (No. 1), 246 atoms in the conventional cell
Cell: a = 8.987 Å, b = 15.570 Å, c = 21.737 Å, α = 89.89 °, β = 89.93 °, γ = 89.95 °
Na: neighbours 6 to 8 O at 2.32–3.04 Å
Zr: neighbours 6 O at 1.97–2.31 Å
Ti: neighbours 6 O at 1.78–2.39 Å
Si: neighbours 4 O at 1.60–1.65 Å
S: neighbours 4 O at 1.45–1.48 Å
O: neighbours 0 to 1 S at 1.45–1.48 Å, 0 to 1 Zr at 1.97–2.31 Å, 0 to 3 Na at 2.32–3.04 Å, 0 to 1 Si at 1.60–1.65 Å, 0 to 1 Ti at 1.78–2.39 Å
Volume 1013.9 Å³ per formula unit, formation energy -23401 kJ/mol